Relaxed crystal structures (calculated, machine-learned potential, ±5 kJ/mol per atom)

### LuRu2Sn
Space group Fm-3m (No. 225), 16 atoms in the conventional cell
Cell: a = 6.457 Å
Lu ×4 at 0.5000 0.5000 0.5000; neighbours 8 Ru at 2.80 Å, 6 Sn at 3.23 Å, 12 Lu at 4.57 Å
Sn ×4 at 0.0000 0.0000 0.0000; neighbours 8 Ru at 2.80 Å, 6 Lu at 3.23 Å
Ru ×8 at 0.7500 0.7500 0.2500; neighbours 4 Sn at 2.80 Å, 4 Lu at 2.80 Å, 6 Ru at 3.23 Å
Volume 67.3 Å³ per formula unit, formation energy -184 kJ/mol
Same arrangement of atoms: DyRh2Zn, GdYIr2, SmPd2Bi, ZrCu2Zn

### Lu7Ru2Te2
Space group Imm2 (No. 44), 22 atoms in the conventional cell
Cell: a = 3.889 Å, b = 15.173 Å, c = 9.125 Å
Lu ×4 at 0.0000 0.3514 0.7405; neighbours 3 Ru at 2.83–3.45 Å, 2 Te at 3.12 Å, 11 Lu at 3.41–4.51 Å
Lu ×2 at 0.5000 0.5000 0.5046; neighbours 3 Te at 3.08–3.13 Å, 2 Ru at 3.60 Å, 12 Lu at 3.61–4.34 Å
Lu ×4 at 0.5000 0.6348 0.0856; neighbours 2 Ru at 2.78 Å, 3 Te at 3.02–3.13 Å, 10 Lu at 3.34–4.34 Å
Lu ×4 at 0.5000 0.8157 0.8720; neighbours 3 Ru at 2.73–3.06 Å, 1 Te at 3.06 Å, 10 Lu at 3.34–3.89 Å
Te ×2 at 0.0000 0.5000 0.2352; neighbours 8 Lu at 3.06–3.13 Å
Te ×2 at 0.5000 0.5000 0.8425; neighbours 7 Lu at 3.02–3.12 Å
Ru ×4 at 0.0000 0.2345 0.0653; neighbours 9 Lu at 2.73–3.60 Å
Volume 269.2 Å³ per formula unit, formation energy -810 kJ/mol

### TmLuRu2
Space group Fm-3m (No. 225), 16 atoms in the conventional cell
Cell: a = 6.632 Å
Tm ×4 at 0.0000 0.0000 0.0000; neighbours 8 Ru at 2.87 Å, 6 Lu at 3.32 Å, 12 Tm at 4.69 Å
Lu ×4 at 0.5000 0.5000 0.5000; neighbours 8 Ru at 2.87 Å, 6 Tm at 3.32 Å
Ru ×8 at 0.7500 0.7500 0.2500; neighbours 4 Tm at 2.87 Å, 4 Lu at 2.87 Å, 6 Ru at 3.32 Å
Volume 72.9 Å³ per formula unit, formation energy -149 kJ/mol
Same arrangement of atoms: CsK2Sb, ScPaTc2, ThRh2In, GdDyRh2

### YLuRu2
Space group Fm-3m (No. 225), 16 atoms in the conventional cell
Cell: a = 6.682 Å
Y ×4 at 0.0000 0.5000 0.0000; neighbours 8 Ru at 2.89 Å, 6 Lu at 3.34 Å, 12 Y at 4.72 Å
Lu ×4 at 0.0000 0.0000 0.0000; neighbours 8 Ru at 2.89 Å, 6 Y at 3.34 Å
Ru ×8 at 0.7500 0.2500 0.2500; neighbours 4 Lu at 2.89 Å, 4 Y at 2.89 Å, 6 Ru at 3.34 Å
Volume 74.6 Å³ per formula unit, formation energy -124 kJ/mol
Same arrangement of atoms: NdPd2Pb, MgYbRh2, Mg2CeCu, EuPd2Bi

### LuS2
Space group Amm2 (No. 38), 12 atoms in the conventional cell
Cell: a = 5.079 Å, b = 3.882 Å, c = 12.341 Å
Lu ×2 at 0.0000 0.5000 0.1472; neighbours 8 S at 2.62–3.01 Å
Lu ×2 at 0.5000 0.5000 0.4378; neighbours 8 S at 2.62–2.86 Å
S ×4 at 0.7073 0.0000 0.2899; neighbours 1 S at 2.11 Å, 4 Lu at 2.86–3.01 Å
S ×2 at 0.5000 0.5000 0.0807; neighbours 4 Lu at 2.62–2.67 Å
S ×2 at 0.0000 0.5000 0.5048; neighbours 4 Lu at 2.62–2.67 Å
Volume 60.8 Å³ per formula unit, formation energy -554 kJ/mol

### Lu2S3
Space group Pnma (No. 62), 20 atoms in the conventional cell
Cell: a = 10.369 Å, b = 3.756 Å, c = 10.279 Å
Lu ×4 at 0.9887 0.7500 0.1874; neighbours 7 S at 2.68–2.74 Å
Lu ×4 at 0.1925 0.2500 0.4963; neighbours 8 S at 2.74–3.29 Å
S ×4 at 0.0459 0.7500 0.6264; neighbours 5 Lu at 2.71–2.78 Å
S ×4 at 0.1182 0.2500 0.0552; neighbours 5 Lu at 2.68–2.78 Å
S ×4 at 0.2260 0.7500 0.3055; neighbours 5 Lu at 2.72–3.29 Å
Volume 100.1 Å³ per formula unit, formation energy -1123 kJ/mol

---

Relaxed crystal structure (±0.03 eV per atom)

### LuS
Space group Fm-3m (No. 225), 8 atoms in the conventional cell
Cell: a = 5.336 Å
Lu ×4 at 0.0000 0.5000 0.0000
S ×4 at 0.0000 0.0000 0.0000
Volume 38.0 Å³ per formula unit, formation energy -4.19 eV per formula unit